## Relaxed crystal structure (calculated, ±5 kJ/mol per atom)

HfCd
Space group P4/nmm (No. 129), 4 atoms in the conventional cell, origin choice 2
Cell: a = 3.158 Å, c = 8.420 Å
Hf ×2 at 0.2500 0.2500 0.8737; neighbours 8 Hf at 3.08–3.16 Å, 4 Cd at 3.11 Å
Cd ×2 at 0.2500 0.2500 0.3836; neighbours 8 Cd at 2.97–3.16 Å, 4 Hf at 3.11 Å
Volume 42.0 Å³ per formula unit, formation energy -21 kJ/mol
Same arrangement of atoms: TiAg, ZrCd


## Relaxed crystal structures (±0.05 eV/atom)

### Mg6HfCd
Space group Amm2 (No. 38), 16 atoms in the conventional cell
Cell: a = 4.984 Å, b = 6.280 Å, c = 11.118 Å
Hf ×2 at 0.0000 0.5000 0.1736; neighbours 2 Cd at 3.03 Å, 10 Mg at 3.10–3.22 Å
Mg ×4 at 0.5000 0.7443 0.0815; neighbours 8 Mg at 3.06–3.22 Å, 2 Hf at 3.10 Å, 2 Cd at 3.15–3.24 Å
Mg ×2 at 0.5000 0.0000 0.3266; neighbours 10 Mg at 3.07–3.22 Å, 2 Cd at 3.14 Å
Mg ×4 at 0.0000 0.2508 0.4214; neighbours 8 Mg at 3.06–3.25 Å, 2 Cd at 3.12 Å, 2 Hf at 3.17–3.22 Å
Mg ×2 at 0.0000 0.0000 0.1657; neighbours 10 Mg at 3.07–3.25 Å, 2 Hf at 3.14 Å
Cd ×2 at 0.5000 0.5000 0.3284; neighbours 2 Hf at 3.03 Å, 10 Mg at 3.12–3.24 Å
Volume 174.0 Å³ per formula unit, formation energy 0.063 eV/atom

### Mg14HfCd
Space group P-6m2 (No. 187), 16 atoms in the conventional cell
Cell: a = 6.359 Å, c = 10.127 Å
Hf ×1 at 0.6667 0.3333 0.5000; neighbours 12 Mg at 3.10–3.18 Å
Mg ×3 at 0.6632 0.8316 0.0000; neighbours 10 Mg at 3.15–3.21 Å, 2 Cd at 3.18 Å
Mg ×3 at 0.6736 0.8368 0.5000; neighbours 10 Mg at 3.10–3.25 Å, 2 Hf at 3.18 Å
Mg ×6 at 0.8292 0.1708 0.2503; neighbours 1 Hf at 3.10 Å, 10 Mg at 3.10–3.26 Å, 1 Cd at 3.10 Å
Mg ×2 at 0.3333 0.6667 0.2565; neighbours 12 Mg at 3.10–3.18 Å
Cd ×1 at 0.6667 0.3333 0.0000; neighbours 12 Mg at 3.10–3.18 Å
Volume 354.6 Å³ per formula unit, formation energy 0.023 eV/atom
Same arrangement of atoms: Mg14YCo, SrMg14Sb, CaMg14Nb, Mg14CdBi

### Mg14HfCd
Space group Amm2 (No. 38), 32 atoms in the conventional cell
Cell: a = 10.131 Å, b = 6.322 Å, c = 11.062 Å
Hf ×2 at 0.5000 0.0000 0.6705; neighbours 10 Mg at 3.08–3.21 Å, 2 Cd at 3.16 Å
Mg ×2 at 0.0000 0.5000 0.6669; neighbours 12 Mg at 3.16–3.19 Å
Mg ×2 at 0.0000 0.0000 0.6666; neighbours 12 Mg at 3.12–3.19 Å
Mg ×4 at 0.5000 0.7449 0.4198; neighbours 8 Mg at 3.08–3.23 Å, 2 Cd at 3.11–3.26 Å, 2 Hf at 3.16–3.21 Å
Mg ×4 at 0.0000 0.7516 0.4167; neighbours 12 Mg at 3.14–3.19 Å
Mg ×8 at 0.2544 0.7540 0.5842; neighbours 10 Mg at 3.08–3.24 Å, 1 Hf at 3.09 Å, 1 Cd at 3.09 Å
Mg ×4 at 0.2579 0.0000 0.3307; neighbours 1 Cd at 3.07 Å, 11 Mg at 3.10–3.21 Å
Mg ×4 at 0.2511 0.5000 0.3303; neighbours 1 Hf at 3.08 Å, 11 Mg at 3.12–3.24 Å
Cd ×2 at 0.5000 0.5000 0.6641; neighbours 10 Mg at 3.07–3.26 Å, 2 Hf at 3.16 Å
Volume 354.3 Å³ per formula unit, formation energy 0.022 eV/atom